## Crystal structure (computed, ±0.03 eV/atom)

SrEuInBiO6
Space group F-43m (No. 216), 40 atoms in the conventional cell
Cell: a = 8.270 Å
Sr ×4 at 0.7500 0.7500 0.7500; neighbours 12 O at 2.92 Å
Eu ×4 at 0.7500 0.7500 0.2500; neighbours 12 O at 2.92 Å
In ×4 at 0.5000 0.5000 0.0000; neighbours 6 O at 2.09 Å
Bi ×4 at 0.5000 0.0000 0.0000; neighbours 6 O at 2.04 Å
O ×24 at 0.7469 0.0000 0.0000; neighbours 1 Bi at 2.04 Å, 1 In at 2.09 Å, 2 Sr at 2.92 Å, 2 Eu at 2.92 Å
Volume 141.4 Å³ per formula unit, formation energy -2.117 eV/atom
Same arrangement of atoms: CaEuZrTiO6, KCaGdWO6, NaCaSmWO6, KPrZrNbO6